# Crystal structure (computed, from a machine-learned potential, ±5 kJ/mol per atom)

Tm2Cr2C3
Space group C2/m (No. 12), 14 atoms in the conventional cell
Cell: a = 10.511 Å, b = 3.285 Å, c = 5.464 Å, β = 106.24 °
Tm ×4 at 0.1090 0.5000 0.3186; neighbours 5 C at 2.38–2.55 Å, 7 Cr at 2.99–3.41 Å, 8 Tm at 3.29–4.74 Å
Cr ×4 at 0.3456 0.5000 0.1161; neighbours 4 C at 1.90–2.00 Å, 4 Cr at 2.63–3.29 Å, 7 Tm at 2.99–3.41 Å
C ×4 at 0.2781 0.0000 0.2375; neighbours 3 Cr at 1.98–2.00 Å, 3 Tm at 2.38–2.55 Å
C ×2 at 0.5000 0.5000 0.0000; neighbours 2 Cr at 1.90 Å, 4 Tm at 2.43 Å
Volume 90.6 Å³ per formula unit, formation energy -261 kJ/mol